## Crystal structures (computed, machine-learned potential, ±0.7 kcal/mol per atom)

Li2Ni2TiO5
Space group C2 (No. 5), 40 atoms in the conventional cell
Cell: a = 5.080 Å, b = 14.364 Å, c = 5.110 Å, β = 111.18 °
Li ×2 at 0.5000 0.8018 0.0000; neighbours 6 O at 2.02–2.28 Å
Li ×2 at 0.5000 0.7020 0.5000; neighbours 6 O at 2.02–2.13 Å
Li ×2 at 0.0000 0.8968 0.0000; neighbours 6 O at 2.01–2.16 Å
Li ×2 at 0.0000 0.5995 0.5000; neighbours 6 O at 2.01–2.25 Å
Ti ×2 at 0.5000 0.5990 0.0000; neighbours 6 O at 1.93–2.04 Å
Ti ×2 at 0.0000 0.7984 0.5000; neighbours 6 O at 1.92–2.02 Å
Ni ×2 at 0.5000 0.8996 0.5000; neighbours 6 O at 2.03–2.13 Å
Ni ×2 at 0.0000 0.7023 0.0000; neighbours 6 O at 2.02–2.07 Å
Ni ×2 at 0.5000 0.9959 0.0000; neighbours 6 O at 2.06–2.11 Å
Ni ×2 at 0.5000 0.5008 0.5000; neighbours 6 O at 2.03–2.10 Å
O ×4 at 0.2482 0.8967 0.7357; neighbours 1 Ti at 1.98 Å, 2 Li at 2.02–2.16 Å, 3 Ni at 2.04–2.06 Å
O ×4 at 0.2291 0.8001 0.2718; neighbours 1 Ti at 1.92 Å, 3 Li at 2.01–2.28 Å, 2 Ni at 2.02 Å
O ×4 at 0.7356 0.5989 0.7709; neighbours 1 Ti at 1.95 Å, 3 Ni at 2.03–2.06 Å, 2 Li at 2.08–2.25 Å
O ×4 at 0.7418 0.5056 0.2417; neighbours 1 Ti at 1.93 Å, 2 Li at 2.01–2.09 Å, 3 Ni at 2.10–2.13 Å
O ×4 at 0.7522 0.7004 0.2456; neighbours 2 Ti at 2.02–2.04 Å, 3 Li at 2.04–2.13 Å, 1 Ni at 2.07 Å
Volume 86.9 Å³ per formula unit, formation energy −510 kcal/mol

Na2WO12
Space group P2_1/c (No. 14), 60 atoms in the conventional cell
Cell: a = 9.569 Å, b = 7.242 Å, c = 12.095 Å, β = 97.58 °
Na ×4 at 0.3814 0.0380 0.5999; neighbours 7 O at 2.34–2.66 Å
Na ×4 at 0.9928 0.2767 0.5665; neighbours 9 O at 2.30–3.05 Å
W ×4 at 0.2075 0.2771 0.8693; neighbours 8 O at 1.94–1.99 Å
O ×4 at 0.2592 0.1342 0.7448; neighbours 1 O at 1.50 Å, 1 W at 1.94 Å, 1 Na at 2.34 Å
O ×4 at 0.1872 0.3128 0.7087; neighbours 1 O at 1.50 Å, 1 W at 1.94 Å, 1 Na at 2.38 Å
O ×4 at 0.1354 0.0598 0.9406; neighbours 1 O at 1.51 Å, 1 W at 1.96 Å, 2 Na at 2.39–2.48 Å
O ×4 at 0.6541 0.3077 0.6398; neighbours 1 O at 1.21 Å
O ×4 at 0.3886 0.2280 0.9593; neighbours 1 O at 1.50 Å, 1 W at 1.95 Å, 1 Na at 2.41 Å
O ×4 at 0.6454 0.0744 0.8936; neighbours 1 O at 1.21 Å
O ×4 at 0.7175 0.2109 0.9077; neighbours 1 O at 1.21 Å, 2 Na at 2.55–3.05 Å
O ×4 at 0.0230 0.1605 0.8649; neighbours 1 O at 1.51 Å, 1 W at 1.95 Å, 2 Na at 2.53–2.91 Å
O ×4 at 0.3934 0.4039 0.8943; neighbours 1 O at 1.50 Å, 1 W at 1.99 Å, 2 Na at 2.36–2.54 Å
O ×4 at 0.1196 0.5166 0.8812; neighbours 1 O at 1.49 Å, 1 W at 1.94 Å, 1 Na at 2.30 Å
O ×4 at 0.4453 0.7991 0.8086; neighbours 1 O at 1.21 Å, 1 Na at 2.66 Å
O ×4 at 0.1564 0.4321 0.9939; neighbours 1 O at 1.49 Å, 1 W at 1.99 Å, 3 Na at 2.37–2.92 Å
Volume 207.7 Å³ per formula unit, formation energy −295 kcal/mol

SiSbO4
Space group P1 (No. 1), 72 atoms in the conventional cell
Cell: a = 9.478 Å, b = 10.351 Å, c = 11.037 Å, α = 114.19 °, β = 108.86 °, γ = 97.06 °
Si: neighbours 4 to 5 O at 1.58–1.80 Å, 0 to 2 Sb at 2.76–2.98 Å
Sb: neighbours 3 to 6 O at 1.87–2.40 Å, 0 to 2 Si at 2.76–2.98 Å
O: neighbours 1 to 2 Si at 1.58–1.80 Å, 1 to 2 Sb at 1.87–2.40 Å
Volume 74.4 Å³ per formula unit, formation energy −290 kcal/mol

---

## Crystal structure (±0.03 eV per atom)

### EuMoO4
Space group I4_1/a (No. 88), 24 atoms in the conventional cell, origin choice 2
Cell: a = 5.374 Å, c = 11.885 Å
Eu ×4 at 0.5000 0.7500 0.6250; neighbours 8 O at 2.56–2.59 Å
Mo ×4 at 0.0000 0.2500 0.6250; neighbours 4 O at 1.77 Å
O ×16 at 0.1397 0.4876 0.7071; neighbours 1 Mo at 1.77 Å, 2 Eu at 2.56–2.59 Å
Volume 85.8 Å³ per formula unit, formation energy -16.15 eV per formula unit
Same arrangement of atoms: AgReO4, ZrSiO4, KAlH4, ZrGeO4